Polymorphs of Sm2Fe15Si2 (calculated, ±3 kcal/mol)

A) R-3m, 258.5 Å³ per formula unit, relative energy 44.4 kcal/mol; a = 8.443 Å, c = 12.559 Å
   Sm: 18 Fe at 2.97–3.30 Å, 1 Si at 3.07 Å, 4 Sm at 3.91–4.88 Å
   Fe: 8 to 9 Fe at 2.43–3.38 Å, 1 to 2 Si at 2.58–2.82 Å, 2 to 3 Sm at 2.97–3.30 Å
   Si: 1 Si at 2.51 Å, 12 Fe at 2.58–2.82 Å, 1 Sm at 3.07 Å
B) Cm, 256.1 Å³ per formula unit, relative energy 0.0 kcal/mol; a = 9.625 Å, b = 8.419 Å, c = 6.418 Å, β = 100.0 °
   Sm: 15 to 17 Fe at 2.98–3.26 Å, 2 to 4 Si at 3.13–3.22 Å, 4 Sm at 3.98–4.88 Å
   Fe: 0 to 2 Si at 2.40–2.63 Å, 7 to 13 Fe at 2.38–3.45 Å, 1 to 3 Sm at 2.98–3.26 Å
   Si: 9 Fe at 2.40–2.63 Å, 3 Sm at 3.13–3.22 Å